Relaxed crystal structures (calculated, from a machine-learned potential, ±0.05 eV per atom)

CuZrF3
Space group P1 (No. 1), 5 atoms in the conventional cell
Cell: a = 3.440 Å, b = 5.212 Å, c = 5.253 Å, α = 102.08 °, β = 101.07 °, γ = 99.90 °
Zr ×1 at 0.4755 0.5453 0.4543; neighbours 4 F at 1.96–2.09 Å
Cu ×1 at 0.9662 0.8042 0.1930; neighbours 2 F at 2.12 Å
F ×1 at 0.3035 0.1907 0.1978; neighbours 1 Zr at 1.96 Å, 1 Cu at 2.14 Å
F ×1 at 0.9806 0.4017 0.6003; neighbours 2 Zr at 2.08 Å
F ×1 at 0.6496 0.8075 0.8051; neighbours 1 Zr at 1.97 Å, 1 Cu at 2.12 Å
Volume 88.2 Å³ per formula unit, formation energy -11.96 eV per formula unit

Ce19Ga13
Space group P4 (No. 75), 32 atoms in the conventional cell
Cell: a = 8.173 Å, c = 12.328 Å
Ce ×4 at 0.6715 0.1709 0.4064; neighbours 11 Ce at 2.94–4.29 Å, 5 Ga at 3.07–3.29 Å
Ce ×4 at 0.3118 0.1636 0.9004; neighbours 11 Ce at 2.95–5.10 Å, 6 Ga at 3.05–3.44 Å
Ce ×4 at 0.8314 0.3138 0.5973; neighbours 10 Ce at 2.94–4.39 Å, 6 Ga at 3.02–3.45 Å
Ce ×4 at 0.1759 0.3335 0.0916; neighbours 12 Ce at 2.95–5.03 Å, 5 Ga at 3.07–3.31 Å
Ce ×1 at 0.0000 0.0000 0.2418; neighbours 6 Ga at 3.06–3.23 Å, 12 Ce at 3.60–5.10 Å
Ce ×1 at 0.5000 0.5000 0.2637; neighbours 6 Ga at 3.04–3.26 Å, 8 Ce at 3.51–3.66 Å
Ce ×1 at 0.5000 0.5000 0.7629; neighbours 6 Ga at 3.01–3.19 Å, 12 Ce at 3.58–5.03 Å
Ga ×4 at 0.8782 0.3753 0.2489; neighbours 1 Ga at 2.85 Å, 8 Ce at 3.07–3.26 Å
Ga ×4 at 0.1261 0.3914 0.7483; neighbours 1 Ga at 2.72 Å, 7 Ce at 3.02–3.19 Å
Ga ×1 at 0.0000 0.0000 0.5016; neighbours 1 Ga at 3.03 Å, 9 Ce at 3.14–3.25 Å
Ga ×1 at 0.0000 0.0000 0.9934; neighbours 1 Ga at 3.03 Å, 9 Ce at 3.06–3.31 Å
Ga ×1 at 0.5000 0.5000 0.5105; neighbours 10 Ce at 3.04–3.29 Å
Ga ×1 at 0.5000 0.5000 0.0069; neighbours 10 Ce at 3.01–3.41 Å
Ga ×1 at 0.0000 0.0000 0.7476; neighbours 2 Ga at 3.03 Å, 8 Ce at 3.44 Å
Volume 823.5 Å³ per formula unit, formation energy -16.47 eV per formula unit

ZnS
Space group P1 (No. 1), 100 atoms in the conventional cell
Cell: a = 12.498 Å, b = 13.064 Å, c = 13.673 Å, α = 83.43 °, β = 87.60 °, γ = 84.91 °
Zn: neighbours 1 to 4 S at 2.19–2.80 Å, 0 to 1 Zn at 2.37–2.39 Å
S: neighbours 1 to 5 Zn at 2.19–2.80 Å, 0 to 2 S at 2.06–2.12 Å
Volume 44.2 Å³ per formula unit, formation energy -1.22 eV per formula unit